Relaxed crystal structure (computed, ±3 kJ/mol per atom)

LiMnOF2
Space group P-1 (No. 2), 20 atoms in the conventional cell
Cell: a = 5.018 Å, b = 5.118 Å, c = 9.532 Å, α = 77.06 °, β = 76.29 °, γ = 61.91 °
Li ×2 at 0.3992 0.4765 0.7054; neighbours 2 O at 1.98–2.24 Å, 4 F at 2.00–2.36 Å
Li ×2 at 0.0673 0.0749 0.7963; neighbours 2 O at 1.98–2.17 Å, 3 F at 1.98–2.22 Å
Mn ×2 at 0.2984 0.3383 0.0162; neighbours 2 O at 1.83 Å, 4 F at 1.94–2.24 Å, 1 Mn at 2.71 Å
Mn ×2 at 0.1582 0.1583 0.4868; neighbours 2 O at 1.83 Å, 4 F at 1.94–2.21 Å, 1 Mn at 2.69 Å
O ×2 at 0.9050 0.1402 0.3823; neighbours 2 Mn at 1.83 Å, 2 Li at 1.98–2.17 Å
O ×2 at 0.9450 0.6032 0.1153; neighbours 2 Mn at 1.83 Å, 2 Li at 1.98–2.24 Å
F ×2 at 0.4079 0.1520 0.6182; neighbours 2 Mn at 1.96–2.16 Å, 2 Li at 2.00–2.22 Å
F ×2 at 0.6593 0.0952 0.8844; neighbours 2 Mn at 1.98–2.14 Å, 2 Li at 1.98–2.36 Å
F ×2 at 0.7957 0.4939 0.6222; neighbours 2 Mn at 1.94–2.21 Å, 1 Li at 2.00 Å
F ×2 at 0.5928 0.3032 0.1282; neighbours 2 Mn at 1.94–2.24 Å, 2 Li at 2.01–2.16 Å
Volume 52.0 Å³ per formula unit, formation energy -1268 kJ/mol

---

Relaxed crystal structures (±0.05 eV/atom)

### MgB2H8
Space group I-4m2 (No. 119), 44 atoms in the conventional cell
Cell: a = 8.136 Å, c = 9.734 Å
Mg ×2 at 0.0000 0.5000 0.7500; neighbours 8 H at 1.99–2.05 Å, 4 B at 2.39 Å
Mg ×2 at 0.5000 0.5000 0.5000; neighbours 8 H at 2.04 Å, 4 B at 2.39 Å
B ×8 at 0.7298 0.5000 0.6528; neighbours 4 H at 1.22 Å, 2 Mg at 2.39 Å
H ×8 at 0.7494 0.0000 0.2764; neighbours 1 B at 1.22 Å, 1 Mg at 2.05 Å
H ×16 at 0.8436 0.8740 0.1250; neighbours 1 B at 1.22 Å, 1 Mg at 2.04 Å
H ×8 at 0.1441 0.5000 0.5844; neighbours 1 B at 1.22 Å, 1 Mg at 1.99 Å
Volume 161.1 Å³ per formula unit, formation energy -0.236 eV/atom

### Cs2TlCoF6
Space group Fm-3m (No. 225), 40 atoms in the conventional cell
Cell: a = 8.960 Å
Cs ×8 at 0.2500 0.7500 0.7500; neighbours 12 F at 3.19 Å
Tl ×4 at 0.0000 0.0000 0.5000; neighbours 6 F at 2.63 Å
Co ×4 at 0.5000 0.0000 0.5000; neighbours 6 F at 1.85 Å
F ×24 at 0.0000 0.0000 0.2064; neighbours 1 Co at 1.85 Å, 1 Tl at 2.63 Å, 4 Cs at 3.19 Å
Volume 179.9 Å³ per formula unit, formation energy -2.467 eV/atom
Same arrangement of atoms: RbK2AlI6

### DyRh5Si3
Space group P6_3/m (No. 176), 54 atoms in the conventional cell
Cell: a = 15.425 Å, c = 3.838 Å
Dy ×6 at 0.9005 0.2935 0.7500; neighbours 6 Si at 3.02–3.06 Å, 12 Rh at 3.03–3.52 Å, 2 Dy at 3.84 Å
Si ×6 at 0.7608 0.3183 0.2500; neighbours 6 Rh at 2.39–2.50 Å, 2 Dy at 3.05 Å
Si ×6 at 0.1301 0.2493 0.7500; neighbours 7 Rh at 2.31–2.49 Å, 2 Dy at 3.06 Å
Si ×6 at 0.9382 0.5677 0.7500; neighbours 7 Rh at 2.34–2.48 Å, 2 Dy at 3.02 Å
Rh ×6 at 0.9249 0.4613 0.2500; neighbours 4 Si at 2.37–2.47 Å, 5 Rh at 2.73–2.84 Å, 3 Dy at 3.09–3.37 Å
Rh ×6 at 0.4134 0.2610 0.2500; neighbours 4 Si at 2.38–2.48 Å, 5 Rh at 2.73–2.85 Å, 3 Dy at 3.03–3.37 Å
Rh ×6 at 0.2238 0.5708 0.2500; neighbours 5 Si at 2.34–2.50 Å, 6 Rh at 2.76–2.85 Å, 2 Dy at 3.41–3.47 Å
Rh ×6 at 0.0281 0.8901 0.2500; neighbours 3 Si at 2.31–2.49 Å, 9 Rh at 2.69–3.37 Å, 1 Dy at 3.52 Å
Rh ×6 at 0.7739 0.0438 0.7500; neighbours 4 Si at 2.36–2.45 Å, 5 Rh at 2.69–2.88 Å, 3 Dy at 3.08–3.34 Å
Volume 131.8 Å³ per formula unit, formation energy -0.966 eV/atom
Same arrangement of atoms: SmRh5Si3, ErRh5Si3, TmRh5Si3, HoRh5Si3

### Hf3TiTe20
Space group Amm2 (No. 38), 48 atoms in the conventional cell
Cell: a = 27.346 Å, b = 3.919 Å, c = 14.379 Å
Hf ×2 at 0.5000 0.0000 0.3123; neighbours 8 Te at 2.93–2.96 Å, 2 Hf at 3.92 Å
Hf ×4 at 0.2487 0.5000 0.1860; neighbours 8 Te at 2.92–2.96 Å, 2 Hf at 3.92 Å
Ti ×2 at 0.0000 0.0000 0.3158; neighbours 8 Te at 2.87–2.89 Å, 2 Ti at 3.92 Å
Te ×4 at 0.0493 0.5000 0.4278; neighbours 1 Te at 2.70 Å, 2 Ti at 2.87 Å
Te ×4 at 0.5503 0.5000 0.4294; neighbours 1 Te at 2.75 Å, 2 Hf at 2.93 Å
Te ×4 at 0.1978 0.0000 0.0698; neighbours 1 Te at 2.75 Å, 2 Hf at 2.93 Å
Te ×4 at 0.7015 0.0000 0.0684; neighbours 1 Te at 2.75 Å, 2 Hf at 2.92 Å
Te ×4 at 0.2496 0.0000 0.3386; neighbours 2 Hf at 2.94 Å, 4 Te at 3.28 Å
Te ×2 at 0.0000 0.5000 0.1679; neighbours 2 Ti at 2.89 Å, 4 Te at 3.22 Å
Te ×2 at 0.5000 0.5000 0.1597; neighbours 2 Hf at 2.94 Å, 4 Te at 3.28 Å
Te ×4 at 0.0902 0.0000 0.2128; neighbours 1 Ti at 2.88 Å, 4 Te at 2.90–3.22 Å
Te ×4 at 0.5931 0.0000 0.2073; neighbours 4 Te at 2.90–3.28 Å, 1 Hf at 2.96 Å
Te ×4 at 0.1563 0.5000 0.2924; neighbours 4 Te at 2.90–3.28 Å, 1 Hf at 2.95 Å
Te ×4 at 0.6580 0.5000 0.2897; neighbours 4 Te at 2.90–3.28 Å, 1 Hf at 2.96 Å
Volume 770.5 Å³ per formula unit, formation energy -0.494 eV/atom

### Na7CaAl3P6O24
Space group P1 (No. 1), 123 atoms in the conventional cell
Cell: a = 8.672 Å, b = 8.678 Å, c = 21.120 Å, α = 90.26 °, β = 90.13 °, γ = 119.90 °
Na: neighbours 6 to 9 O at 2.22–3.03 Å
Ca: neighbours 6 to 7 O at 2.13–2.81 Å
Al: neighbours 6 O at 1.80–2.06 Å
P: neighbours 4 O at 1.50–1.57 Å
O: neighbours 1 P at 1.50–1.57 Å, 0 to 1 Ca at 2.13–2.81 Å, 1 to 3 Na at 2.22–3.03 Å, 0 to 1 Al at 1.80–2.06 Å
Volume 459.3 Å³ per formula unit, formation energy -2.806 eV/atom

### CdH6CN3Br3
Space group C2/c (No. 15), 56 atoms in the conventional cell
Cell: a = 7.500 Å, b = 16.040 Å, c = 7.351 Å, β = 109.35 °
Cd ×4 at 0.0000 0.9519 0.7500; neighbours 5 Br at 2.57–2.87 Å
H ×8 at 0.5351 0.9179 0.9154; neighbours 1 N at 1.01 Å
H ×8 at 0.5252 0.8248 0.0330; neighbours 1 N at 1.01 Å
H ×8 at 0.0073 0.8005 0.3706; neighbours 1 N at 1.01 Å
C ×4 at 0.5000 0.8140 0.7500; neighbours 3 N at 1.33 Å
Br ×8 at 0.7626 0.9567 0.3537; neighbours 2 Cd at 2.61–2.87 Å
Br ×4 at 0.0000 0.7918 0.7500; neighbours 1 Cd at 2.57 Å
N ×8 at 0.5190 0.8556 0.9113; neighbours 2 H at 1.01 Å, 1 C at 1.33 Å
N ×4 at 0.0000 0.7688 0.2500; neighbours 2 H at 1.01 Å, 1 C at 1.33 Å
Volume 208.6 Å³ per formula unit, formation energy -0.507 eV/atom